# Crystal structures (computed, from a machine-learned potential, ±0.03 eV/atom)

### IrO2
Space group P4_2/mnm (No. 136), 6 atoms in the conventional cell
Cell: a = 4.474 Å, c = 3.146 Å
Ir ×2 at 0.5000 0.5000 0.5000; neighbours 6 O at 1.95–1.99 Å
O ×4 at 0.6917 0.6917 0.0000; neighbours 3 Ir at 1.95–1.99 Å
Volume 31.5 Å³ per formula unit, formation energy -0.863 eV/atom
Same arrangement of atoms: PuO2, NpN2, VF2, RhO2

---

### IrO3
Space group Pm-3m (No. 221), 4 atoms in the conventional cell
Cell: a = 3.741 Å
Ir ×1 at 0.5000 0.5000 0.5000; neighbours 6 O at 1.87 Å
O ×3 at 0.5000 0.5000 0.0000; neighbours 2 Ir at 1.87 Å
Volume 52.4 Å³ per formula unit, formation energy -0.200 eV/atom
Same arrangement of atoms: Cu3N, TaF3, MoF3, UO3


# Crystal structures (±0.04 eV per atom)

IrP3O9
Space group Cc (No. 9), 156 atoms in the conventional cell
Cell: a = 13.053 Å, b = 19.162 Å, c = 9.319 Å, β = 127.21 °
P ×4 at 0.5863 0.8037 0.6060; neighbours 4 O at 1.48–1.58 Å
P ×4 at 0.8596 0.6956 0.2514; neighbours 4 O at 1.49–1.58 Å
P ×4 at 0.5827 0.8619 0.1063; neighbours 4 O at 1.49–1.58 Å
P ×4 at 0.3631 0.8642 0.2578; neighbours 4 O at 1.48–1.58 Å
P ×4 at 0.4862 0.6875 0.7072; neighbours 4 O at 1.48–1.60 Å
P ×4 at 0.3806 0.5249 0.2897; neighbours 4 O at 1.48–1.58 Å
P ×4 at 0.9577 0.8556 0.6597; neighbours 4 O at 1.48–1.59 Å
P ×4 at 0.6019 0.5320 0.1354; neighbours 4 O at 1.49–1.58 Å
P ×4 at 0.0023 0.5198 0.7262; neighbours 4 O at 1.48–1.58 Å
Ir ×4 at 0.2136 0.7564 0.9175; neighbours 6 O at 2.01–2.04 Å
Ir ×4 at 0.7383 0.9110 0.9553; neighbours 6 O at 2.00–2.05 Å
Ir ×4 at 0.7356 0.5795 0.9510; neighbours 6 O at 2.03–2.05 Å
O ×4 at 0.3943 0.9826 0.5652; neighbours 1 P at 1.48 Å, 1 Ir at 2.04 Å
O ×4 at 0.1036 0.5185 0.3927; neighbours 1 P at 1.49 Å, 1 Ir at 2.00 Å
O ×4 at 0.5172 0.5238 0.4810; neighbours 2 P at 1.58 Å
O ×4 at 0.1327 0.9936 0.8085; neighbours 1 P at 1.49 Å, 1 Ir at 2.03 Å
O ×4 at 0.7421 0.7075 0.2395; neighbours 1 P at 1.49 Å, 1 Ir at 2.03 Å
O ×4 at 0.2775 0.5308 0.3117; neighbours 1 P at 1.48 Å, 1 Ir at 2.03 Å
O ×4 at 0.4461 0.7371 0.8036; neighbours 2 P at 1.58 Å
O ×4 at 0.2556 0.8882 0.2598; neighbours 1 P at 1.49 Å, 1 Ir at 2.05 Å
O ×4 at 0.8848 0.9045 0.7068; neighbours 2 P at 1.57 Å
O ×4 at 0.6001 0.8626 0.7202; neighbours 1 P at 1.48 Å, 1 Ir at 2.03 Å
O ×4 at 0.5716 0.6345 0.8444; neighbours 1 P at 1.48 Å, 1 Ir at 2.03 Å
O ×4 at 0.7158 0.5506 0.1426; neighbours 1 P at 1.49 Å, 1 Ir at 2.03 Å
O ×4 at 0.8280 0.6660 0.5870; neighbours 1 P at 1.48 Å, 1 Ir at 2.02 Å
O ×4 at 0.4511 0.8562 0.9117; neighbours 2 P at 1.58 Å
O ×4 at 0.3715 0.6651 0.5254; neighbours 1 P at 1.49 Å, 1 Ir at 2.05 Å
O ×4 at 0.3351 0.8327 0.5843; neighbours 1 P at 1.49 Å, 1 Ir at 2.03 Å
O ×4 at 0.5842 0.8115 0.2286; neighbours 1 P at 1.49 Å, 1 Ir at 2.01 Å
O ×4 at 0.8621 0.8104 0.5064; neighbours 1 P at 1.48 Å, 1 Ir at 2.03 Å
O ×4 at 0.9516 0.6900 0.9149; neighbours 2 P at 1.58 Å
O ×4 at 0.0698 0.5627 0.6600; neighbours 2 P at 1.57 Å
O ×4 at 0.1934 0.6422 0.5993; neighbours 1 P at 1.49 Å, 1 Ir at 2.03 Å
O ×4 at 0.9590 0.5739 0.8081; neighbours 2 P at 1.57 Å
O ×4 at 0.5051 0.5948 0.0736; neighbours 2 P at 1.58 Å
O ×4 at 0.5714 0.7333 0.6780; neighbours 2 P at 1.56 Å
O ×4 at 0.0674 0.8247 0.8330; neighbours 1 P at 1.49 Å, 1 Ir at 2.04 Å
O ×4 at 0.1929 0.7078 0.0929; neighbours 1 P at 1.49 Å, 1 Ir at 2.04 Å
O ×4 at 0.8725 0.9648 0.1831; neighbours 1 P at 1.48 Å, 1 Ir at 2.03 Å
Volume 154.7 Å³ per formula unit, formation energy -26.62 eV per formula unit

Pr2Ir2O7
Space group Fd-3m (No. 227), 88 atoms in the conventional cell, origin choice 2
Cell: a = 10.346 Å
Pr ×16 at 0.2500 0.7500 0.0000; neighbours 8 O at 2.24–2.52 Å
Ir ×16 at 0.5000 0.0000 0.5000; neighbours 6 O at 2.02 Å
O ×48 at 0.4176 0.1250 0.6250; neighbours 2 Ir at 2.02 Å, 2 Pr at 2.52 Å
O ×8 at 0.1250 0.6250 0.1250; neighbours 4 Pr at 2.24 Å
Volume 138.4 Å³ per formula unit, formation energy -24.38 eV per formula unit
Same arrangement of atoms: Al2Fe2O7, In2Sn2O7, Eu2Mn2O7, Nd2Sn2O7

Pr3IrO7
Space group Cmcm (No. 63), 44 atoms in the conventional cell
Cell: a = 10.908 Å, b = 7.302 Å, c = 7.483 Å
Pr ×4 at 0.5000 0.5000 0.5000; neighbours 8 O at 2.36–2.69 Å
Pr ×8 at 0.2784 0.8112 0.7500; neighbours 9 O at 2.27–3.32 Å
Ir ×4 at 0.5000 0.0000 0.5000; neighbours 6 O at 1.98–2.00 Å
O ×4 at 0.5000 0.9050 0.7500; neighbours 2 Ir at 2.00 Å, 2 Pr at 2.51 Å
O ×8 at 0.8700 0.0294 0.7500; neighbours 4 Pr at 2.27–2.36 Å
O ×16 at 0.6274 0.1874 0.5422; neighbours 1 Ir at 1.98 Å, 4 Pr at 2.42–3.32 Å
Volume 149.0 Å³ per formula unit, formation energy -31.69 eV per formula unit

PuIrO3
Space group Pm-3m (No. 221), 5 atoms in the conventional cell
Cell: a = 4.197 Å
Pu ×1 at 0.0000 0.0000 0.0000; neighbours 6 O at 2.10 Å
Ir ×1 at 0.5000 0.5000 0.5000
O ×3 at 0.0000 0.0000 0.5000; neighbours 2 Pu at 2.10 Å
Volume 73.9 Å³ per formula unit, formation energy -5.31 eV per formula unit
Same arrangement of atoms: CuNF3, SbTeO3

RbIrO3
Space group Pm-3m (No. 221), 5 atoms in the conventional cell
Cell: a = 3.940 Å
Rb ×1 at 0.0000 0.0000 0.0000; neighbours 12 O at 2.79 Å
Ir ×1 at 0.5000 0.5000 0.5000; neighbours 6 O at 1.97 Å
O ×3 at 0.5000 0.5000 0.0000; neighbours 2 Ir at 1.97 Å, 4 Rb at 2.79 Å
Volume 61.2 Å³ per formula unit, formation energy -4.45 eV per formula unit
Same arrangement of atoms: LiSiO3, BiMoO3, KErO3, RbFeF3

Sr6RuIr2O12
Space group C2/m (No. 12), 42 atoms in the conventional cell
Cell: a = 16.492 Å, b = 5.497 Å, c = 6.875 Å, β = 113.56 °
Sr ×4 at 0.8810 0.0000 0.7913; neighbours 9 O at 2.43–2.77 Å
Sr ×4 at 0.7161 0.5000 0.7912; neighbours 9 O at 2.41–2.77 Å
Sr ×4 at 0.5488 0.0000 0.7929; neighbours 9 O at 2.40–2.75 Å
Ir ×4 at 0.6656 0.0000 0.5002; neighbours 6 O at 1.95–2.06 Å
Ru ×2 at 0.5000 0.5000 0.5000; neighbours 6 O at 1.92–2.03 Å
O ×4 at 0.9462 0.0000 0.1771; neighbours 1 Ru at 2.03 Å, 5 Sr at 2.43–2.77 Å
O ×4 at 0.7795 0.5000 0.1737; neighbours 1 Ir at 2.06 Å, 5 Sr at 2.41–2.76 Å
O ×4 at 0.6118 0.0000 0.1741; neighbours 1 Ir at 2.05 Å, 5 Sr at 2.40–2.76 Å
O ×4 at 0.7500 0.7500 0.5000; neighbours 2 Ir at 1.96 Å, 4 Sr at 2.66 Å
O ×8 at 0.5823 0.2523 0.5000; neighbours 1 Ru at 1.92 Å, 1 Ir at 1.95 Å, 4 Sr at 2.68 Å
Volume 285.6 Å³ per formula unit, formation energy -47.27 eV per formula unit